Relaxed crystal structures (calculated, ±5 kJ/mol per atom)

### Dy4Al
Space group I4/m (No. 87), 10 atoms in the conventional cell
Cell: a = 8.718 Å, c = 3.642 Å
Dy ×8 at 0.2271 0.5835 0.0000
Al ×2 at 0.0000 0.0000 0.0000
Volume 138.4 Å³ per formula unit, formation energy -83 kJ/mol
Same arrangement of atoms: Nd4Al, Lu4Al, Er4Al, Ho4Al

### RbPO3
Space group Pnma (No. 62), 20 atoms in the conventional cell
Cell: a = 4.488 Å, b = 6.056 Å, c = 12.644 Å
Rb ×4 at 0.2217 0.7500 0.0955
P ×4 at 0.6693 0.2500 0.1747
O ×4 at 0.3249 0.2500 0.2109
O ×8 at 0.2721 0.5388 0.8807
Volume 85.9 Å³ per formula unit, formation energy -1233 kJ/mol

### Cu3TiO4
Space group C2/m (No. 12), 16 atoms in the conventional cell
Cell: a = 5.556 Å, b = 2.922 Å, c = 10.378 Å, β = 100.98 °
Ti ×2 at 0.0000 0.0000 0.0000
Cu ×4 at 0.8652 0.5000 0.7329
Cu ×2 at 0.5000 0.5000 0.5000
O ×4 at 0.7957 0.5000 0.9058
O ×4 at 0.3912 0.0000 0.3751
Volume 82.7 Å³ per formula unit, formation energy -1104 kJ/mol

Relaxed crystal structure (±0.7 kcal/mol per atom)

### Ca5Dy3Mn3Ti5O24
Space group P1 (No. 1), 40 atoms in the conventional cell
Cell: a = 5.324 Å, b = 5.550 Å, c = 15.069 Å, α = 90.14 °, β = 90.09 °, γ = 90.64 °
Ca ×1; neighbours 9 O at 2.31–3.04 Å
Ca ×1; neighbours 9 O at 2.29–3.11 Å
Ca ×1; neighbours 9 O at 2.29–3.10 Å
Ca ×1; neighbours 9 O at 2.34–3.03 Å
Ca ×1; neighbours 9 O at 2.30–3.08 Å
Dy ×1; neighbours 9 O at 2.24–3.16 Å
Dy ×1; neighbours 9 O at 2.26–3.18 Å
Dy ×1; neighbours 9 O at 2.25–3.18 Å
Ti ×1; neighbours 6 O at 1.88–2.11 Å
Ti ×1; neighbours 6 O at 1.89–2.06 Å
Ti ×1; neighbours 6 O at 1.85–2.03 Å
Ti ×1; neighbours 6 O at 1.90–2.08 Å
Ti ×1; neighbours 6 O at 1.87–2.09 Å
Mn ×1; neighbours 6 O at 1.90–2.11 Å
Mn ×1; neighbours 6 O at 1.87–2.15 Å
Mn ×1; neighbours 6 O at 1.93–2.13 Å
O ×1; neighbours 2 Ti at 1.94 Å, 3 Ca at 2.34–3.03 Å
O ×1; neighbours 1 Mn at 1.96 Å, 1 Ti at 1.98 Å, 3 Dy at 2.26–3.18 Å
O ×1; neighbours 1 Mn at 1.95 Å, 1 Ti at 1.96 Å, 2 Ca at 2.31–2.66 Å, 1 Dy at 2.55 Å
O ×1; neighbours 2 Ti at 1.91–2.08 Å, 2 Ca at 2.41–2.76 Å, 1 Dy at 2.47 Å
O ×1; neighbours 2 Ti at 1.92–2.01 Å, 3 Ca at 2.38–2.60 Å
O ×1; neighbours 2 Mn at 1.87–2.10 Å, 1 Ca at 2.29 Å, 2 Dy at 2.48–2.63 Å
O ×1; neighbours 2 Mn at 1.90–2.11 Å, 2 Dy at 2.24–2.55 Å, 1 Ca at 2.57 Å
O ×1; neighbours 2 Ti at 1.89–2.08 Å, 3 Ca at 2.41–2.60 Å
O ×1; neighbours 1 Ti at 1.85 Å, 1 Mn at 2.11 Å, 2 Ca at 2.29–2.63 Å, 1 Dy at 2.57 Å
O ×1; neighbours 2 Ti at 1.92–2.11 Å, 1 Dy at 2.36 Å, 2 Ca at 2.55–2.69 Å
O ×1; neighbours 2 Ti at 1.93–1.99 Å, 3 Ca at 2.30–3.08 Å
O ×1; neighbours 2 Mn at 1.93–2.00 Å, 3 Dy at 2.26–3.18 Å
O ×1; neighbours 1 Ti at 1.92 Å, 1 Mn at 1.99 Å, 1 Dy at 2.29 Å, 2 Ca at 2.31–3.11 Å
O ×1; neighbours 1 Ti at 1.91 Å, 1 Mn at 1.93 Å, 3 Ca at 2.35–3.04 Å
O ×1; neighbours 2 Ti at 1.88–2.09 Å, 2 Ca at 2.36–2.65 Å, 1 Dy at 2.62 Å
O ×1; neighbours 2 Ti at 1.90–2.06 Å, 3 Ca at 2.35–2.62 Å
O ×1; neighbours 1 Ti at 1.97 Å, 1 Mn at 2.13 Å, 2 Dy at 2.26–2.43 Å, 1 Ca at 2.72 Å
O ×1; neighbours 2 Mn at 1.91–2.15 Å, 3 Dy at 2.29–2.56 Å
O ×1; neighbours 2 Ti at 1.90–2.02 Å, 3 Ca at 2.37–2.68 Å
O ×1; neighbours 2 Mn at 1.90–2.11 Å, 2 Dy at 2.25–2.46 Å, 1 Ca at 2.68 Å
O ×1; neighbours 2 Ti at 1.87–2.04 Å, 3 Ca at 2.35–2.66 Å
O ×1; neighbours 1 Mn at 2.01 Å, 1 Ti at 2.03 Å, 2 Dy at 2.33–2.48 Å, 1 Ca at 2.67 Å
O ×1; neighbours 2 Ti at 1.93 Å, 3 Ca at 2.29–3.10 Å
O ×1; neighbours 1 Ti at 1.93 Å, 1 Mn at 1.98 Å, 2 Dy at 2.28–3.16 Å, 1 Ca at 2.38 Å
Volume 445.2 Å³ per formula unit, formation energy -3031 kcal/mol